Numbers of Cl neighbours of Sr, 126 sites with Cl alone (calculated)

| neighbours | share |
| --- | --- |
| 6 | 10% |
| 7 | 10% |
| 8 | 57% |
| 9 | 13% |
| 10 | 6% |
| other | 3% |

Numbers of F neighbours of Sr, 231 sites with F alone

neighbours  share
6           4%
7           2%
8           24%
9           24%
10          30%
11          10%
12          4%
other       1%